Crystal structure (calculated, ±0.03 eV per atom)

### AsN3S4
Space group P2_1/c (No. 14), 32 atoms in the conventional cell
Cell: a = 11.443 Å, b = 9.141 Å, c = 6.272 Å, β = 99.35 °
As ×4 at 0.8089 0.9468 0.4710; neighbours 1 N at 1.72 Å, 1 S at 2.32 Å
S ×4 at 0.7459 0.3816 0.4442; neighbours 2 N at 1.57 Å
S ×4 at 0.7246 0.8358 0.7422; neighbours 1 N at 1.64 Å, 1 As at 2.32 Å
S ×4 at 0.4884 0.8941 0.0648; neighbours 1 N at 1.72 Å, 1 S at 2.13 Å
S ×4 at 0.0207 0.6105 0.5524; neighbours 1 N at 1.73 Å, 1 S at 2.15 Å
N ×4 at 0.7918 0.6769 0.7607; neighbours 1 S at 1.64 Å, 1 As at 1.72 Å
N ×4 at 0.6480 0.3634 0.5907; neighbours 2 S at 1.57–1.72 Å
N ×4 at 0.8674 0.1351 0.0985; neighbours 2 S at 1.57–1.73 Å
Volume 161.8 Å³ per formula unit, formation energy 6.01 eV per formula unit